## Crystal structures (computed, ±0.04 eV per atom)

### MnUO3F6
Space group Cc (No. 9), 44 atoms in the conventional cell
Cell: a = 12.466 Å, b = 6.080 Å, c = 9.433 Å, β = 93.32 °
U ×4 at 0.4944 0.6848 0.2497; neighbours 1 O at 1.78 Å, 6 F at 1.95–2.46 Å
Mn ×4 at 0.2284 0.1895 0.9591; neighbours 2 O at 1.57 Å, 3 F at 1.81–1.88 Å
O ×4 at 0.0354 0.4614 0.2258; neighbours 1 U at 1.78 Å
O ×4 at 0.3188 0.1176 0.0722; neighbours 1 Mn at 1.57 Å
O ×4 at 0.2016 0.5574 0.4581; neighbours 1 Mn at 1.57 Å
F ×4 at 0.4030 0.6743 0.0631; neighbours 1 U at 2.04 Å
F ×4 at 0.0139 0.2372 0.4637; neighbours 1 U at 2.04 Å
F ×4 at 0.4476 0.3820 0.2772; neighbours 1 U at 1.95 Å
F ×4 at 0.1615 0.0021 0.3367; neighbours 1 Mn at 1.81 Å, 1 U at 2.46 Å
F ×4 at 0.1203 0.1250 0.0792; neighbours 1 Mn at 1.85 Å, 1 U at 2.34 Å
F ×4 at 0.3253 0.7778 0.3152; neighbours 1 Mn at 1.88 Å, 1 U at 2.30 Å
Volume 178.4 Å³ per formula unit, formation energy -26.85 eV per formula unit

### SrMnPF
Space group P4/nmm (No. 129), 8 atoms in the conventional cell, origin choice 2
Cell: a = 4.042 Å, c = 8.941 Å
Sr ×2 at 0.2500 0.2500 0.8435; neighbours 4 F at 2.46 Å, 4 P at 3.30 Å, 4 Mn at 3.68 Å
Mn ×2 at 0.7500 0.2500 0.5000; neighbours 4 P at 2.48 Å, 4 Mn at 2.86 Å, 4 Sr at 3.68 Å
P ×2 at 0.2500 0.2500 0.3402; neighbours 4 Mn at 2.48 Å, 4 Sr at 3.30 Å
F ×2 at 0.7500 0.2500 0.0000; neighbours 4 Sr at 2.46 Å
Volume 73.0 Å³ per formula unit, formation energy -8.75 eV per formula unit
Same arrangement of atoms: NdMnPO, CeFeAsO, BaAlGeF, PrFePO

* * *

## Polymorphs of MgMn6O6F6 (±12 kJ/mol)

A) P2, 223.8 Å³ per formula unit, relative energy 7.2 kJ/mol; a = 5.264 Å, b = 2.987 Å, c = 14.412 Å, β = 99.1 °
   Mg: 4 F at 1.97 Å, 2 O at 2.07 Å
   Mn: 2 to 4 O at 1.81–2.06 Å, 2 to 3 F at 1.94–2.37 Å
   O: 3 Mn at 1.81–2.06 Å, 0 to 1 Mg at 2.07 Å
   F: 1 to 3 Mn at 1.94–2.37 Å, 0 to 2 Mg at 1.97 Å
B) P2/m, 223.1 Å³ per formula unit, relative energy 0.0 kJ/mol; a = 5.156 Å, b = 3.044 Å, c = 14.435 Å, β = 100.0 °
   Mg: 4 F at 1.98 Å, 2 O at 2.04 Å
   Mn: 2 to 4 O at 1.82–2.04 Å, 1 to 4 F at 2.01–2.37 Å
   O: 3 Mn at 1.82–2.04 Å, 0 to 1 Mg at 2.04 Å
   F: 1 to 3 Mn at 2.01–2.37 Å, 0 to 2 Mg at 1.98 Å
C) P1, 220.7 Å³ per formula unit, relative energy 131.4 kJ/mol; a = 4.909 Å, b = 5.094 Å, c = 8.947 Å, α = 89.4 °, β = 89.5 °, γ = 80.5 °
   Mg: 3 F at 1.92–2.03 Å, 3 O at 2.01–2.10 Å
   Mn: 3 O at 1.76–2.21 Å, 2 to 3 F at 1.96–2.50 Å
   O: 3 Mn at 1.76–2.21 Å, 0 to 1 Mg at 2.01–2.10 Å
   F: 0 to 1 Mg at 1.92–2.03 Å, 2 to 3 Mn at 1.96–2.50 Å
D) Pm, 219.9 Å³ per formula unit, relative energy 58.6 kJ/mol; a = 5.235 Å, b = 2.938 Å, c = 14.319 Å, β = 93.2 °
   Mg: 3 F at 1.95–2.01 Å, 3 O at 2.02–2.05 Å
   Mn: 2 to 4 O at 1.88–2.26 Å, 1 to 4 F at 1.95–2.52 Å
   O: 3 Mn at 1.88–2.26 Å, 0 to 2 Mg at 2.02–2.05 Å
   F: 2 to 3 Mn at 1.95–2.52 Å, 0 to 2 Mg at 1.95–2.01 Å

* * *

## Crystal structure (±0.7 kcal/mol per atom)

MgMn4O4F6
Space group P-1 (No. 2), 15 atoms in the conventional cell
Cell: a = 5.053 Å, b = 5.829 Å, c = 7.031 Å, α = 73.33 °, β = 89.26 °, γ = 64.98 °
Mg ×1 at 0.5000 0.0000 0.5000
Mn ×2 at 0.2980 0.4371 0.6223
Mn ×2 at 0.2850 0.4018 0.1061
O ×2 at 0.5361 0.6140 0.6267
O ×2 at 0.1114 0.4521 0.8510
F ×2 at 0.6568 0.2547 0.0289
F ×2 at 0.1001 0.2399 0.5560
F ×2 at 0.3709 0.9938 0.2550
Volume 178.4 Å³ per formula unit, formation energy -878 kcal/mol

* * *

## Reaction energies between solids at 0 K

MnF4 + CuF2 -> CuMnF6
Formation energies (eV): MnF4 -11.49; CuF2 -5.60; CuMnF6 -17.48.
ΔE = 1×(-17.48) − 1×(-11.49) − 1×(-5.60) = -0.39 ± 0.06 eV

3 Lu2O3 + 4 GeO2 -> Lu6Ge4O17
Formation energies (eV): Lu2O3 -19.872; GeO2 -6.012; Lu6Ge4O17 -85.390.
ΔE = 1×(-85.390) − 3×(-19.872) − 4×(-6.012) ≈ -1.73 ± 0.4 eV

7 CsF + 4 FeF2 -> Cs7Fe4F15
Formation energies (eV): CsF -5.755; FeF2 -7.400; Cs7Fe4F15 -72.267.
ΔE = 1×(-72.267) − 7×(-5.755) − 4×(-7.400) ≈ -2.38 ± 0.19 eV

2 B2O3 + Ho2O3 -> Ho2B4O9
Formation energies (eV): B2O3 -13.42; Ho2O3 -19.57; Ho2B4O9 -48.30.
ΔE = 1×(-48.30) − 2×(-13.42) − 1×(-19.57) = -1.89 ± 0.2 eV

SbF5 + ClF5 -> SbClF10
Formation energies (eV): SbF5 -13.96; ClF5 -2.92; SbClF10 -17.36.
ΔE = 1×(-17.36) − 1×(-13.96) − 1×(-2.92) = -0.48 ± 0.09 eV

SrO + Er2O3 -> SrEr2O4
Formation energies (eV): SrO -6.15; Er2O3 -19.69; SrEr2O4 -26.02.
ΔE = 1×(-26.02) − 1×(-6.15) − 1×(-19.69) = -0.18 ± 0.12 eV

GeO2 + 2 La2O3 -> La4GeO8
Formation energies (eV): GeO2 -6.012; La2O3 -18.572; La4GeO8 -44.600.
ΔE = 1×(-44.600) − 1×(-6.012) − 2×(-18.572) ≈ -1.44 ± 0.2 eV

5 Cr2Se3 + Rb2Se -> 2 RbCr5Se8
Formation energies (eV): Cr2Se3 -3.618; Rb2Se -3.748; RbCr5Se8 -11.977.
ΔE = 2×(-11.977) − 5×(-3.618) − 1×(-3.748) ≈ -2.12 ± 0.8 eV

3 Ta2O5 + Tb2O3 -> 2 TbTa3O9
Formation energies (eV): Ta2O5 -21.48; Tb2O3 -19.27; TbTa3O9 -42.24.
ΔE = 2×(-42.24) − 3×(-21.48) − 1×(-19.27) = -0.77 ± 0.4 eV

SnO2 + 2 SO3 -> SnS2O8
Formation energies (eV): SnO2 -6.00; SO3 -4.85; SnS2O8 -17.17.
ΔE = 1×(-17.17) − 1×(-6.00) − 2×(-4.85) = -1.47 ± 0.3 eV

* * *

## Polymorphs of MgMn2O2F2 (±1.1 kcal/mol)

1) Amm2, 94.2 Å³ per formula unit, relative energy 25.2 kcal/mol; a = 3.187 Å, b = 6.319 Å, c = 9.359 Å
   Mg (0.000, 0.000, 0.321): 2 F at 1.88 Å, 2 O at 1.97 Å
   Mn (0.000, 0.000, 0.943): 2 O at 1.93 Å, 2 F at 2.18 Å
   Mn (0.500, 0.000, 0.565): 1 F at 2.05 Å, 4 O at 2.17 Å
   O (0.000, 0.200, 0.482): 3 Mn at 1.93–2.17 Å, 1 Mg at 1.97 Å
   F (0.500, 0.000, 0.214): 2 Mg at 1.88 Å
   F (0.500, 0.000, 0.784): 3 Mn at 2.05–2.18 Å
2) Pmm2, 81.7 Å³ per formula unit, relative energy 4.9 kcal/mol; a = 3.158 Å, b = 4.010 Å, c = 6.449 Å
   Mg (0.500, 0.000, 0.608): 4 F at 2.01–2.11 Å, 2 O at 2.09 Å
   Mn (0.500, 0.000, 0.129): 4 O at 2.02–2.54 Å, 2 F at 2.31 Å
   Mn (0.000, 0.500, 0.884): 4 O at 2.05–2.07 Å, 2 F at 2.35 Å
   O (0.000, 0.000, 0.820): 4 Mn at 2.05–2.54 Å, 2 Mg at 2.09 Å
   O (0.500, 0.500, 0.091): 4 Mn at 2.02–2.07 Å
   F (0.000, 0.000, 0.390): 2 Mg at 2.11 Å, 2 Mn at 2.31 Å
   F (0.500, 0.500, 0.615): 2 Mg at 2.01 Å, 2 Mn at 2.35 Å
3) Amm2, 92.7 Å³ per formula unit, relative energy 37.7 kcal/mol; a = 3.091 Å, b = 6.936 Å, c = 8.645 Å
   Mg (0.000, 0.500, 0.706): 2 O at 1.90 Å, 2 F at 2.00 Å
   Mn (0.500, 0.500, 0.393): 1 O at 1.85 Å, 4 F at 2.23 Å
   Mn (0.000, 0.500, 0.029): 4 O at 2.02–2.29 Å, 2 F at 2.29 Å
   O (0.500, 0.500, 0.833): 2 Mg at 1.90 Å, 2 Mn at 2.29 Å
   O (0.500, 0.500, 0.179): 3 Mn at 1.85–2.02 Å
   F (0.000, 0.170, 0.020): 1 Mg at 2.00 Å, 3 Mn at 2.23–2.29 Å
4) Amm2, 90.2 Å³ per formula unit, relative energy 0.0 kcal/mol; a = 3.851 Å, b = 3.426 Å, c = 13.677 Å
   Mg (0.000, 0.000, 0.582): 3 F at 1.93–1.97 Å, 2 O at 2.00 Å
   Mn (0.000, 0.500, 0.346): 2 O at 2.02 Å, 2 F at 2.12 Å
   Mn (0.500, 0.500, 0.709): 4 O at 2.05–2.12 Å, 2 F at 2.46 Å
   O (0.000, 0.500, 0.657): 2 Mg at 2.00 Å, 2 Mn at 2.05 Å
   O (0.500, 0.500, 0.300): 4 Mn at 2.02–2.12 Å
   F (0.000, 0.000, 0.438): 1 Mg at 1.97 Å, 2 Mn at 2.12 Å
   F (0.500, 0.000, 0.580): 2 Mg at 1.93 Å, 2 Mn at 2.46 Å

* * *

## Coordination of Mn by F alone, 802 crystal sites

- 6: share 91%
- 7: share 4%
- 8: share 2%
- other: share 3%